## Tm–I compounds (computed, from a machine-learned potential, ±3 kJ/mol per atom of the compound)

compound,I per Tm,formation energy per Tm (kJ/mol),formation energy per I (kJ/mol)
TmI2,2.00,−466,−233
TmI3,3.00,−572,−191

2 TmI2 + I2 → 2 TmI3: −211 ± 15 kJ/mol, or −106 per I

* * *

## Mixtures of solids and their lowest-energy products at 0 K

5 TmI3 + 2 Pr → Pr2I5 + 5 TmI2   -5.73 ± 0.4 eV
CaCl2 + CsCl → CsCaCl3   -0.37 ± 0.04 eV
HoF3 + SbF5: no products of lower energy found